## Relaxed crystal structures (calculated, ±0.03 eV per atom)

LiVS3O12
Space group P1 (No. 1), 34 atoms in the conventional cell
Cell: a = 7.351 Å, b = 8.626 Å, c = 9.065 Å, α = 63.73 °, β = 69.25 °, γ = 88.10 °
Li ×1 at 0.9998 0.4860 0.2743; neighbours 4 O at 1.94–2.00 Å
Li ×1 at 0.8091 0.6670 0.8208; neighbours 4 O at 1.87–2.21 Å
V ×1 at 0.0545 0.0641 0.0174; neighbours 6 O at 1.56–2.20 Å
V ×1 at 0.4552 0.9683 0.4879; neighbours 6 O at 1.56–2.25 Å
S ×1 at 0.1209 0.2072 0.5997; neighbours 4 O at 1.42–1.60 Å
S ×1 at 0.6124 0.8419 0.0844; neighbours 4 O at 1.41–1.91 Å
S ×1 at 0.1965 0.7587 0.8950; neighbours 4 O at 1.43–1.52 Å
S ×1 at 0.7419 0.3017 0.1401; neighbours 4 O at 1.43–1.51 Å
S ×1 at 0.7285 0.0641 0.6911; neighbours 4 O at 1.41–1.63 Å
S ×1 at 0.8367 0.7701 0.4150; neighbours 4 O at 1.43–1.54 Å
O ×1 at 0.9983 0.9151 0.2648; neighbours 1 S at 1.51 Å, 1 V at 1.92 Å
O ×1 at 0.8514 0.7381 0.5788; neighbours 1 S at 1.43 Å, 1 Li at 1.90 Å
O ×1 at 0.1964 0.9151 0.9314; neighbours 1 S at 1.52 Å, 1 V at 1.89 Å
O ×1 at 0.2151 0.6105 0.0424; neighbours 1 S at 1.43 Å, 1 Li at 1.96 Å
O ×1 at 0.0333 0.7401 0.8500; neighbours 1 S at 1.43 Å, 1 Li at 1.93 Å
O ×1 at 0.2305 0.1848 0.9883; neighbours 1 V at 1.56 Å
O ×1 at 0.4790 0.9590 0.1062; neighbours 1 S at 1.41 Å
O ×1 at 0.2977 0.1257 0.5787; neighbours 1 S at 1.45 Å, 1 V at 2.02 Å
O ×1 at 0.1262 0.3640 0.4504; neighbours 1 S at 1.42 Å, 1 Li at 2.00 Å
O ×1 at 0.2841 0.9047 0.4547; neighbours 1 V at 1.56 Å
O ×1 at 0.6850 0.2027 0.7338; neighbours 1 S at 1.41 Å
O ×1 at 0.5518 0.1860 0.2774; neighbours 1 S at 1.50 Å, 1 V at 1.90 Å
O ×1 at 0.3845 0.8071 0.7331; neighbours 1 S at 1.52 Å, 1 V at 1.91 Å
O ×1 at 0.5480 0.6608 0.1664; neighbours 1 S at 1.41 Å
O ×1 at 0.6863 0.0637 0.5493; neighbours 1 S at 1.43 Å, 1 V at 2.25 Å
O ×1 at 0.8386 0.6228 0.3818; neighbours 1 S at 1.43 Å, 1 Li at 1.96 Å
O ×1 at 0.6437 0.8433 0.4098; neighbours 1 S at 1.54 Å, 1 V at 1.86 Å
O ×1 at 0.6582 0.8842 0.8477; neighbours 2 S at 1.51–1.91 Å, 1 Li at 2.21 Å
O ×1 at 0.8135 0.8915 0.0510; neighbours 1 S at 1.44 Å, 1 V at 2.20 Å
O ×1 at 0.8505 0.3555 0.2169; neighbours 1 S at 1.43 Å, 1 Li at 1.94 Å
O ×1 at 0.7014 0.4372 0.9974; neighbours 1 S at 1.43 Å, 1 Li at 1.87 Å
O ×1 at 0.8483 0.1781 0.0734; neighbours 1 S at 1.51 Å, 1 V at 1.82 Å
O ×1 at 0.9654 0.0618 0.6260; neighbours 2 S at 1.60–1.63 Å
O ×1 at 0.0570 0.2192 0.7646; neighbours 1 S at 1.45 Å, 1 V at 2.07 Å
Volume 238.4 Å³ per formula unit, formation energy −28.64 eV per formula unit

LiV2S3O12
Space group P2_1/c (No. 14), 72 atoms in the conventional cell
Cell: a = 8.316 Å, b = 8.733 Å, c = 14.438 Å, β = 124.63 °
Li ×4 at 0.5086 0.2197 0.3157; neighbours 4 O at 1.94–1.97 Å
V ×4 at 0.1271 0.4645 0.8837; neighbours 6 O at 1.98–2.06 Å
V ×4 at 0.3616 0.0361 0.1106; neighbours 6 O at 2.06–2.15 Å
S ×4 at 0.0482 0.7463 0.0091; neighbours 4 O at 1.44–1.48 Å
S ×4 at 0.7603 0.6238 0.6559; neighbours 4 O at 1.44–1.48 Å
S ×4 at 0.4673 0.8922 0.3576; neighbours 4 O at 1.47 Å
O ×4 at 0.0961 0.1362 0.0541; neighbours 1 S at 1.44 Å, 1 V at 2.06 Å
O ×4 at 0.6716 0.1093 0.6106; neighbours 1 S at 1.47 Å, 1 V at 2.06 Å
O ×4 at 0.3772 0.4095 0.3130; neighbours 1 S at 1.48 Å, 1 Li at 1.97 Å, 1 V at 2.11 Å
O ×4 at 0.9641 0.3140 0.8990; neighbours 1 S at 1.48 Å, 1 V at 1.99 Å
O ×4 at 0.0186 0.6233 0.9321; neighbours 1 S at 1.46 Å, 1 V at 1.99 Å
O ×4 at 0.8018 0.7892 0.6775; neighbours 1 S at 1.48 Å, 1 V at 2.02 Å
O ×4 at 0.6724 0.5881 0.5390; neighbours 1 S at 1.44 Å, 1 V at 2.06 Å
O ×4 at 0.4122 0.0112 0.2724; neighbours 1 S at 1.47 Å, 1 Li at 1.94 Å, 1 V at 2.14 Å
O ×4 at 0.2470 0.8098 0.0631; neighbours 1 S at 1.48 Å, 1 Li at 1.94 Å, 1 V at 2.13 Å
O ×4 at 0.4716 0.7422 0.3129; neighbours 1 S at 1.47 Å, 1 Li at 1.96 Å, 1 V at 2.15 Å
O ×4 at 0.6652 0.9274 0.4553; neighbours 1 S at 1.47 Å, 1 V at 1.98 Å
O ×4 at 0.9398 0.5324 0.7266; neighbours 1 S at 1.47 Å, 1 V at 1.98 Å
Volume 215.7 Å³ per formula unit, formation energy −34.53 eV per formula unit

LiVS3O12
Space group P1 (No. 1), 34 atoms in the conventional cell
Cell: a = 8.043 Å, b = 8.319 Å, c = 8.698 Å, α = 110.43 °, β = 110.01 °, γ = 105.07 °
Li ×1 at 0.2094 0.8258 0.4446; neighbours 4 O at 1.92–2.07 Å
Li ×1 at 0.5826 0.7687 0.1401; neighbours 5 O at 1.98–2.23 Å
V ×1 at 0.0277 0.0418 0.9690; neighbours 6 O at 1.70–2.04 Å
V ×1 at 0.4873 0.4899 0.5304; neighbours 6 O at 1.72–1.99 Å
S ×1 at 0.8099 0.6109 0.9393; neighbours 4 O at 1.41–1.65 Å
S ×1 at 0.0711 0.1440 0.3724; neighbours 4 O at 1.41–1.58 Å
S ×1 at 0.4907 0.1246 0.2463; neighbours 4 O at 1.41–1.69 Å
S ×1 at 0.5454 0.8955 0.7849; neighbours 4 O at 1.43–1.60 Å
S ×1 at 0.8615 0.7526 0.5336; neighbours 4 O at 1.42–1.59 Å
S ×1 at 0.2643 0.4863 0.1458; neighbours 4 O at 1.42–1.58 Å
O ×1 at 0.7492 0.0046 0.8360; neighbours 1 S at 1.47 Å, 1 V at 2.02 Å
O ×1 at 0.0948 0.2792 0.0059; neighbours 1 S at 1.58 Å, 1 V at 1.78 Å
O ×1 at 0.4209 0.9799 0.7239; neighbours 1 S at 1.43 Å, 1 Li at 2.07 Å
O ×1 at 0.3363 0.5425 0.0354; neighbours 1 S at 1.42 Å, 1 Li at 1.98 Å
O ×1 at 0.1634 0.0207 0.3883; neighbours 1 S at 1.43 Å, 1 Li at 1.94 Å
O ×1 at 0.8623 0.4583 0.8944; neighbours 1 S at 1.41 Å
O ×1 at 0.5951 0.5232 0.7535; neighbours 1 S at 1.65 Å, 1 V at 1.72 Å
O ×1 at 0.9518 0.1669 0.4578; neighbours 1 S at 1.41 Å
O ×1 at 0.5160 0.2502 0.4285; neighbours 1 S at 1.47 Å, 1 V at 1.99 Å
O ×1 at 0.9653 0.0998 0.1731; neighbours 1 S at 1.50 Å, 1 V at 1.94 Å
O ×1 at 0.2414 0.3481 0.4639; neighbours 1 S at 1.58 Å, 1 V at 1.78 Å
O ×1 at 0.5274 0.8290 0.9117; neighbours 1 S at 1.43 Å, 1 Li at 2.15 Å
O ×1 at 0.6013 0.2112 0.1782; neighbours 1 S at 1.41 Å
O ×1 at 0.7537 0.6017 0.5634; neighbours 1 S at 1.49 Å, 1 V at 1.97 Å
O ×1 at 0.9988 0.9282 0.7390; neighbours 1 S at 1.59 Å, 1 V at 1.79 Å
O ×1 at 0.4735 0.7106 0.5929; neighbours 1 S at 1.60 Å, 1 V at 1.77 Å
O ×1 at 0.9958 0.7035 0.4768; neighbours 1 S at 1.43 Å, 1 Li at 1.92 Å
O ×1 at 0.4114 0.4540 0.2759; neighbours 1 S at 1.49 Å, 1 V at 1.97 Å
O ×1 at 0.1854 0.5973 0.2380; neighbours 1 S at 1.43 Å, 1 Li at 2.02 Å
O ×1 at 0.7364 0.8121 0.4294; neighbours 1 S at 1.42 Å, 1 Li at 2.23 Å
O ×1 at 0.7646 0.6651 0.0891; neighbours 1 S at 1.43 Å, 1 Li at 1.98 Å
O ×1 at 0.4713 0.9442 0.2311; neighbours 1 S at 1.42 Å, 1 Li at 1.98 Å
O ×1 at 0.9280 0.7734 0.9337; neighbours 1 S at 1.46 Å, 1 V at 2.04 Å
O ×1 at 0.2586 0.0757 0.1020; neighbours 1 S at 1.69 Å, 1 V at 1.70 Å
Volume 231.2 Å³ per formula unit, formation energy −28.01 eV per formula unit

Li3SbO4
Space group P2/c (No. 13), 16 atoms in the conventional cell
Cell: a = 5.085 Å, b = 6.052 Å, c = 5.084 Å, β = 108.49 °
Li ×2 at 0.0000 0.5710 0.2500; neighbours 4 O at 2.02 Å
Li ×2 at 0.5000 0.3893 0.2500; neighbours 6 O at 2.06–2.23 Å
Li ×2 at 0.0000 0.8522 0.7500; neighbours 6 O at 2.03–2.19 Å
Sb ×2 at 0.5000 0.8558 0.2500; neighbours 6 O at 1.92–2.04 Å
O ×4 at 0.7231 0.8982 0.9939; neighbours 2 Sb at 2.00–2.04 Å, 3 Li at 2.17–2.23 Å
O ×4 at 0.7449 0.3609 0.9768; neighbours 1 Sb at 1.92 Å, 5 Li at 2.02–2.15 Å
Volume 74.2 Å³ per formula unit, formation energy −16.94 eV per formula unit

LiSbO3
Space group C2/m (No. 12), 20 atoms in the conventional cell
Cell: a = 5.273 Å, b = 8.978 Å, c = 5.246 Å, β = 113.82 °
Li ×4 at 0.6577 0.5000 0.8557; neighbours 4 O at 1.94–2.13 Å
Sb ×4 at 0.5000 0.8309 0.5000; neighbours 6 O at 1.97–2.00 Å
O ×4 at 0.7796 0.5000 0.2669; neighbours 2 Li at 1.99–2.13 Å, 2 Sb at 2.00 Å
O ×8 at 0.7300 0.8216 0.2815; neighbours 1 Li at 1.94 Å, 2 Sb at 1.97 Å
Volume 56.8 Å³ per formula unit, formation energy −9.67 eV per formula unit

Li5SbO5
Space group C2/m (No. 12), 22 atoms in the conventional cell
Cell: a = 9.645 Å, b = 3.981 Å, c = 5.769 Å, β = 108.87 °
Li ×4 at 0.2864 0.0000 0.6557; neighbours 5 O at 1.93–2.35 Å
Li ×2 at 0.0000 0.0000 0.5000; neighbours 4 O at 1.95–2.11 Å
Li ×4 at 0.1896 0.5000 0.8602; neighbours 5 O at 1.99–2.22 Å
Sb ×2 at 0.0000 0.0000 0.0000; neighbours 6 O at 1.96–1.99 Å
O ×4 at 0.1440 0.0000 0.8267; neighbours 5 Li at 1.93–2.03 Å, 1 Sb at 1.96 Å
O ×2 at 0.5000 0.0000 0.0000; neighbours 2 Sb at 1.99 Å, 4 Li at 2.22–2.35 Å
O ×4 at 0.3433 0.5000 0.6834; neighbours 5 Li at 1.95–2.11 Å, 1 Sb at 1.96 Å
Volume 104.8 Å³ per formula unit, formation energy −23.41 eV per formula unit

LiSbO2
Space group C2/c (No. 15), 16 atoms in the conventional cell
Cell: a = 6.947 Å, b = 8.726 Å, c = 5.241 Å, β = 130.38 °
Li ×4 at 0.5000 0.9533 0.2500; neighbours 4 O at 1.97–2.05 Å
Sb ×4 at 0.0000 0.8946 0.2500; neighbours 4 O at 1.98–2.14 Å
O ×8 at 0.7297 0.5347 0.2616; neighbours 2 Li at 1.97–2.05 Å, 2 Sb at 1.98–2.14 Å
Volume 60.5 Å³ per formula unit, formation energy −7.08 eV per formula unit

LiSbO3
Space group C2/m (No. 12), 20 atoms in the conventional cell
Cell: a = 5.063 Å, b = 9.341 Å, c = 5.034 Å, β = 104.31 °
Li ×4 at 0.0000 0.6508 0.5000; neighbours 6 O at 2.09–2.29 Å
Sb ×4 at 0.0000 0.8393 0.0000; neighbours 6 O at 1.98 Å
O ×4 at 0.6999 0.5000 0.2167; neighbours 2 Sb at 1.98 Å, 2 Li at 2.29 Å
O ×8 at 0.2482 0.6992 0.2354; neighbours 2 Sb at 1.98 Å, 2 Li at 2.09–2.13 Å
Volume 57.7 Å³ per formula unit, formation energy −9.43 eV per formula unit